Mixtures of solids and their lowest-energy products at 0 K (computed, machine-learned potential)

8 Sb2O5 + 40 Ba = 25 BaO + 2 Ba3Sb2O6 + 3 Ba3Sb4O
Formation energies (eV): Sb2O5 -10.552; Ba 0.000; BaO -5.729; Ba3Sb2O6 -27.348; Ba3Sb4O -11.015.
ΔE = 25×(-5.729) + 2×(-27.348) + 3×(-11.015) − 8×(-10.552) − 40×(0.000) ≈ -146.55 ± 0.8 eV

HoCl3 + ZrCl4: no products of lower energy found

PdBr2 + Ba = Pd + BaBr2
Formation energies (eV): PdBr2 -1.1622; Ba 0.0000; Pd 0.0000; BaBr2 -7.7469.
ΔE = 1×(0.0000) + 1×(-7.7469) − 1×(-1.1622) − 1×(0.0000) ≈ -6.58 ± 0.08 eV

3 XeF4 + 4 Y = 3 Xe + 4 YF3
Formation energies (eV): XeF4 -2.721; Y 0.000; Xe 0.000; YF3 -17.974.
ΔE = 3×(0.000) + 4×(-17.974) − 3×(-2.721) − 4×(0.000) ≈ -63.73 ± 0.4 eV

5 P2S5 + 6 PdS2 -> 3 P2S7 + 2 Pd3P2S8
Formation energies (kcal/mol): P2S5 -32.3; PdS2 -22.5; P2S7 -36.4; Pd3P2S8 -109.8.
ΔE = 3×(-36.4) + 2×(-109.8) − 5×(-32.3) − 6×(-22.5) ≈ -32 ± 20 kcal/mol

3 IrF4 + 4 Y -> 3 Ir + 4 YF3
Formation energies (kcal/mol): IrF4 -160.0; Y 0.0; Ir 0.0; YF3 -414.5.
ΔE = 3×(0.0) + 4×(-414.5) − 3×(-160.0) − 4×(0.0) ≈ -1178 ± 9 kcal/mol

Li2O + Cu: no products of lower energy found
LiI + Dy: no products of lower energy found
NiBr2 + Ir: no products of lower energy found
TcI4 + 2 Pd ⟶ Tc + 2 PdI2   -23 ± 3 kcal/mol
La2O3 + Ce2O3: no products of lower energy found
13 In2S3 + 9 MgS ⟶ Mg9In26S48   -22 ± 20 kcal/mol